## Mixtures of solids and their lowest-energy products at 0 K (calculated, from a machine-learned potential)

GeSe + Ca = Ge + CaSe   -4.14 ± 0.12 eV
6 SnBr4 + 8 In = 2 In2Br3 + InBr3 + 3 InSn2Br5   -9.21 ± 0.7 eV
OsS2 + Dy2S3: no products of lower energy found
Ir2S3 + Ag2S = 2 Ag + 2 IrS2   -0.19 ± 0.3 eV
PdI2 + Pt: no products of lower energy found
SnCl4 + OsCl4: no products of lower energy found
Cs2S + Al2S3: no products of lower energy found
4 PtTe + 4 Ga2Te3 = PtGa + Ga7Te10 + 3 PtTe2   -1.38 ± 0.8 eV
CdTe + Bi: no products of lower energy found
PdTe2 + RuTe2: no products of lower energy found

---

EuCl2 + CrCl3: no products of lower energy found

2 EuBr3 + Dy ⟶ DyBr2 + 2 EuBr2
Formation energies (kJ/mol): EuBr3 -733.9; Dy 0.0; DyBr2 -564.4; EuBr2 -699.4.
ΔE = 1×(-564.4) + 2×(-699.4) − 2×(-733.9) − 1×(0.0) ≈ -495 ± 17 kJ/mol

CaSe + Dy2Se3: no products of lower energy found

EuI2 + Tl: no products of lower energy found

SiF4 + BiF3: no products of lower energy found

CaTe + Rb: no products of lower energy found

IrBr3 + TmBr3: no products of lower energy found

SrCl2 + 2 Rb ⟶ Sr + 2 RbCl
Formation energies (kJ/mol): SrCl2 -837; Rb 0; Sr 0; RbCl -436.
ΔE = 1×(0) + 2×(-436) − 1×(-837) − 2×(0) = -35 ± 10 kJ/mol

---

OsO2 + Th → Os + ThO2   -949 ± 8 kJ/mol
MnS + US3: no products of lower energy found
BaCl2 + SnCl2: no products of lower energy found
FeCl3 + Os: no products of lower energy found
PdBr2 + Co → Pd + CoBr2   -91 ± 8 kJ/mol
MgTe + Ru: no products of lower energy found

---

ZnBr2 + PBr5: no products of lower energy found

Ac2O3 + IrO2: no products of lower energy found

Sc2Te3 + Mg = MgTe + 2 ScTe
Formation energies (eV): Sc2Te3 -7.16; Mg 0.00; MgTe -2.15; ScTe -2.66.
ΔE = 1×(-2.15) + 2×(-2.66) − 1×(-7.16) − 1×(0.00) = -0.31 ± 0.2 eV

---

Sm2Se3 + PdSe: no products of lower energy found
Bi2Se3 + 6 Cs ⟶ 2 Bi + 3 Cs2Se   -233 ± 10 kcal/mol
Tb2Se3 + Cr: no products of lower energy found
HoF3 + Pr: no products of lower energy found
NiI2 + MnI2: no products of lower energy found
RuF3 + NdF3: no products of lower energy found

---

BeS + Ga: no products of lower energy found
RhCl3 + Lu ⟶ Rh + LuCl3   -644 ± 10 kJ/mol
CoBr2 + Tc: no products of lower energy found
EuCl2 + 2 AlCl3 ⟶ EuAl2Cl8   -28 ± 8 kJ/mol
ZrTe2 + Al2Te3: no products of lower energy found
CaO + Ta: no products of lower energy found